# Crystal structures (calculated, ±0.07 eV per atom)

### UPd2Al3
Space group P6/mmm (No. 191), 6 atoms in the conventional cell
Cell: a = 5.356 Å, c = 4.179 Å
U ×1; neighbours 6 Pd at 3.09 Å, 12 Al at 3.40 Å, 2 U at 4.18 Å
Al ×3; neighbours 4 Pd at 2.60 Å, 4 Al at 2.68 Å, 4 U at 3.40 Å
Pd ×2; neighbours 6 Al at 2.60 Å, 3 Pd at 3.09 Å, 3 U at 3.09 Å
Volume 103.8 Å³ per formula unit, formation energy −4.23 eV per formula unit

### Na5CuO4
Space group Pbca (No. 61), 80 atoms in the conventional cell
Cell: a = 10.182 Å, b = 10.516 Å, c = 10.324 Å
Na ×8; neighbours 4 O at 2.24–2.33 Å
Na ×8; neighbours 4 O at 2.27–2.44 Å
Na ×8; neighbours 4 O at 2.26–2.34 Å
Na ×8; neighbours 4 O at 2.24–2.35 Å
Na ×8; neighbours 4 O at 2.29–2.37 Å
Cu ×8; neighbours 4 O at 1.88–1.95 Å
O ×8; neighbours 1 Cu at 1.93 Å, 5 Na at 2.26–2.37 Å
O ×8; neighbours 1 Cu at 1.95 Å, 5 Na at 2.24–2.34 Å
O ×8; neighbours 1 Cu at 1.88 Å, 5 Na at 2.29–2.44 Å
O ×8; neighbours 1 Cu at 1.91 Å, 5 Na at 2.27–2.33 Å
Volume 138.2 Å³ per formula unit, formation energy −12.39 eV per formula unit

### Rb3AlCl6
Space group Fm-3m (No. 225), 40 atoms in the conventional cell
Cell: a = 10.617 Å
Rb ×8; neighbours 12 Cl at 3.77 Å
Rb ×4; neighbours 6 Cl at 3.00 Å
Al ×4; neighbours 6 Cl at 2.31 Å
Cl ×24; neighbours 1 Al at 2.31 Å, 5 Rb at 3.00–3.77 Å
Volume 299.2 Å³ per formula unit, formation energy −21.05 eV per formula unit

### Na7ZnAl3Si3S3O24
Space group P1 (No. 1), 123 atoms in the conventional cell
Cell: a = 8.704 Å, b = 8.758 Å, c = 21.301 Å, α = 86.25 °, β = 88.83 °, γ = 62.11 °
Na: neighbours 6 to 8 O at 2.21–3.05 Å
Al: neighbours 4 to 6 O at 1.71–2.19 Å
Zn: neighbours 4 to 5 O at 1.87–2.29 Å
Si: neighbours 4 O at 1.58–1.66 Å
S: neighbours 4 O at 1.44–1.51 Å
O: neighbours 0 to 1 S at 1.44–1.51 Å, 0 to 1 Zn at 1.87–2.29 Å, 0 to 4 Na at 2.21–3.05 Å, 0 to 1 Si at 1.58–1.66 Å, 0 to 1 Al at 1.71–2.19 Å
Volume 477.4 Å³ per formula unit, formation energy −101.25 eV per formula unit